# Median bond lengths in relaxed crystals (calculated, from a machine-learned potential)

bond	neighbours	average length, median (Å)	average length, middle 80% (Å)	crystals	example
Si–O	2	1.65	1.62–1.73	11	Mg2Al3Si6O18
Si–O	3	1.69	1.59–1.77	58	Na2CaZr2HSi10O26
Si–O	4	1.62	1.61–1.64	6274	NaBa3Nd3Si6O20
Si–O	5	1.72	1.70–1.75	30	BaSiO4
Si–O	6	1.79	1.76–1.82	120	Li3Mn3SiO8

* * *

# Relaxed crystal structures (±1.5 kcal/mol per atom)

### SiO2
Space group P1 (No. 1), 48 atoms in the conventional cell
Cell: a = 5.018 Å, b = 13.101 Å, c = 13.107 Å, α = 88.20 °, β = 79.28 °, γ = 79.20 °
Si ×1 at 0.7584 0.8824 0.5680; neighbours 4 O at 1.60–1.62 Å
Si ×1 at 0.3214 0.4310 0.8821; neighbours 4 O at 1.60–1.62 Å
Si ×1 at 0.7027 0.5666 0.1178; neighbours 4 O at 1.60–1.62 Å
Si ×1 at 0.7557 0.5680 0.8824; neighbours 4 O at 1.60–1.62 Å
Si ×1 at 0.2677 0.4314 0.1174; neighbours 4 O at 1.60–1.62 Å
Si ×1 at 0.2705 0.1172 0.4314; neighbours 4 O at 1.60–1.62 Å
Si ×1 at 0.7058 0.1176 0.5667; neighbours 4 O at 1.60–1.62 Å
Si ×1 at 0.3240 0.8821 0.4309; neighbours 4 O at 1.60–1.62 Å
Si ×1 at 0.1076 0.8809 0.8816; neighbours 4 O at 1.60 Å
Si ×1 at 0.9626 0.1215 0.8799; neighbours 4 O at 1.60 Å
Si ×1 at 0.9638 0.8793 0.1205; neighbours 4 O at 1.60 Å
Si ×1 at 0.9127 0.1221 0.1210; neighbours 4 O at 1.60 Å
Si ×1 at 0.7045 0.7830 0.7827; neighbours 4 O at 1.61 Å
Si ×1 at 0.4648 0.2177 0.7801; neighbours 4 O at 1.60 Å
Si ×1 at 0.4648 0.7804 0.2181; neighbours 4 O at 1.60 Å
Si ×1 at 0.3170 0.2187 0.2191; neighbours 4 O at 1.60 Å
O ×1 at 0.7133 0.0003 0.6103; neighbours 2 Si at 1.62 Å
O ×1 at 0.3084 0.3890 0.9999; neighbours 2 Si at 1.62 Å
O ×1 at 0.7112 0.6097 0.0004; neighbours 2 Si at 1.62 Å
O ×1 at 0.3118 0.9998 0.3884; neighbours 2 Si at 1.62 Å
O ×1 at 0.4900 0.8647 0.5256; neighbours 2 Si at 1.61 Å
O ×1 at 0.0146 0.4735 0.8612; neighbours 2 Si at 1.61 Å
O ×1 at 0.5420 0.4703 0.1340; neighbours 2 Si at 1.61 Å
O ×1 at 0.0156 0.1368 0.5275; neighbours 2 Si at 1.61 Å
O ×1 at 0.5450 0.1336 0.4704; neighbours 2 Si at 1.61 Å
O ×1 at 0.0121 0.5273 0.1377; neighbours 2 Si at 1.61 Å
O ×1 at 0.4874 0.5256 0.8645; neighbours 2 Si at 1.61 Å
O ×1 at 0.0169 0.8617 0.4736; neighbours 2 Si at 1.61 Å
O ×1 at 0.8072 0.8038 0.6616; neighbours 2 Si at 1.60 Å
O ×1 at 0.4679 0.3370 0.8040; neighbours 2 Si at 1.60 Å
O ×1 at 0.5523 0.6575 0.1986; neighbours 2 Si at 1.60 Å
O ×1 at 0.8044 0.6619 0.8043; neighbours 2 Si at 1.60 Å
O ×1 at 0.2122 0.3394 0.1971; neighbours 2 Si at 1.60 Å
O ×1 at 0.2136 0.1974 0.3399; neighbours 2 Si at 1.60 Å
O ×1 at 0.5567 0.1989 0.6573; neighbours 2 Si at 1.60 Å
O ×1 at 0.4702 0.8034 0.3374; neighbours 2 Si at 1.60 Å
O ×1 at 0.8322 0.8530 0.8528; neighbours 2 Si at 1.61 Å
O ×1 at 0.6729 0.1411 0.8405; neighbours 2 Si at 1.61 Å
O ×1 at 0.6742 0.8400 0.1415; neighbours 2 Si at 1.61 Å
O ×1 at 0.3733 0.8128 0.8112; neighbours 2 Si at 1.60 Å
O ×1 at 0.1916 0.1477 0.1490; neighbours 2 Si at 1.61 Å
O ×1 at 0.6488 0.1913 0.1918; neighbours 2 Si at 1.61 Å
O ×1 at 0.1577 0.1950 0.8170; neighbours 2 Si at 1.60 Å
O ×1 at 0.1574 0.8196 0.1964; neighbours 2 Si at 1.60 Å
O ×1 at 0.1107 0.0021 0.8603; neighbours 2 Si at 1.61 Å
O ×1 at 0.9053 0.1489 0.0013; neighbours 2 Si at 1.60 Å
O ×1 at 0.1139 0.8553 0.0020; neighbours 2 Si at 1.61 Å
O ×1 at 0.9046 0.0017 0.1430; neighbours 2 Si at 1.60 Å
Volume 52.0 Å³ per formula unit, formation energy -219 kcal/mol

---

### NaPt2
Space group Fd-3m (No. 227), 24 atoms in the conventional cell, origin choice 2
Cell: a = 7.464 Å
Na ×8 at 0.8750 0.3750 0.8750; neighbours 12 Pt at 3.09 Å, 4 Na at 3.23 Å
Pt ×16 at 0.0000 0.0000 0.0000; neighbours 6 Pt at 2.64 Å, 6 Na at 3.09 Å
Volume 52.0 Å³ per formula unit, formation energy -14 kcal/mol
Same arrangement of atoms: CeOs2, SmNi2, TmIr2, ZrTi2

---

### Na2MgSm2Ti2O8
Space group P4mm (No. 99), 15 atoms in the conventional cell
Cell: a = 3.630 Å, c = 16.186 Å
Na ×1 at 0.5000 0.5000 0.5300; neighbours 5 O at 2.26–2.58 Å
Na ×1 at 0.0000 0.0000 0.4024; neighbours 5 O at 2.32–2.57 Å
Sm ×1 at 0.0000 0.0000 0.1477; neighbours 9 O at 2.33–2.61 Å
Sm ×1 at 0.5000 0.5000 0.9799; neighbours 5 O at 2.22–2.60 Å
Mg ×1 at 0.5000 0.5000 0.7576; neighbours 4 O at 2.09 Å
Ti ×1 at 0.5000 0.5000 0.2814; neighbours 6 O at 1.76–2.66 Å
Ti ×1 at 0.0000 0.0000 0.6546; neighbours 5 O at 1.76–1.92 Å
O ×1 at 0.0000 0.0000 0.0038; neighbours 5 Sm at 2.33–2.60 Å
O ×1 at 0.5000 0.5000 0.1170; neighbours 5 Sm at 2.22–2.61 Å, 1 Ti at 2.66 Å
O ×1 at 0.0000 0.0000 0.5457; neighbours 1 Ti at 1.76 Å, 5 Na at 2.32–2.58 Å
O ×1 at 0.5000 0.5000 0.3901; neighbours 1 Ti at 1.76 Å, 5 Na at 2.26–2.57 Å
O ×2 at 0.0000 0.5000 0.2479; neighbours 2 Ti at 1.89 Å, 2 Sm at 2.43 Å
O ×2 at 0.0000 0.5000 0.6939; neighbours 2 Ti at 1.92 Å, 2 Mg at 2.09 Å
Volume 213.2 Å³ per formula unit, formation energy -1011 kcal/mol
Same arrangement of atoms: Na2MgPr2Ti2O8

---

### Pu4Ni
Space group Fd-3m (No. 227), 40 atoms in the conventional cell, origin choice 2
Cell: a = 10.270 Å
Pu ×32 at 0.2657 0.7657 0.2657; neighbours 1 Ni at 2.50 Å, 12 Pu at 3.17–4.09 Å
Ni ×8 at 0.8750 0.3750 0.8750; neighbours 4 Pu at 2.50 Å
Volume 135.4 Å³ per formula unit, formation energy 41 kcal/mol
Same arrangement of atoms: La4Ru, Lu4Fe, Y4Pt, Er4Rh

---

### NiTa2S4
Space group P-3m1 (No. 164), 7 atoms in the conventional cell
Cell: a = 3.324 Å, c = 11.891 Å
Ta ×2 at 0.0000 0.0000 0.2505; neighbours 6 S at 2.46–2.48 Å
Ni ×1 at 0.0000 0.0000 0.5000; neighbours 6 S at 2.37 Å
S ×2 at 0.3333 0.6667 0.8793; neighbours 3 Ta at 2.46 Å
S ×2 at 0.6667 0.3333 0.3825; neighbours 3 Ni at 2.37 Å, 3 Ta at 2.48 Å
Volume 113.8 Å³ per formula unit, formation energy -170 kcal/mol
Same arrangement of atoms: LiTa2S4, FeTa2S4, ZnTa2S4

---

### LaBrO2
Space group P2_1/m (No. 11), 8 atoms in the conventional cell
Cell: a = 5.034 Å, b = 4.448 Å, c = 6.845 Å, β = 105.20 °
La ×2 at 0.1953 0.2500 0.3385; neighbours 7 O at 2.42–2.74 Å, 4 Br at 3.06–3.79 Å
Br ×2 at 0.2228 0.2500 0.8969; neighbours 4 La at 3.06–3.79 Å
O ×2 at 0.7585 0.2500 0.4622; neighbours 1 O at 1.49 Å, 4 La at 2.56–2.74 Å
O ×2 at 0.6089 0.2500 0.6235; neighbours 1 O at 1.49 Å, 3 La at 2.42–2.45 Å
Volume 74.0 Å³ per formula unit, formation energy -217 kcal/mol

---

### CsDyO2
Space group P6_3/mmc (No. 194), 8 atoms in the conventional cell
Cell: a = 3.529 Å, c = 13.541 Å
Cs ×2 at 0.3333 0.6667 0.7500; neighbours 6 O at 3.05 Å
Dy ×2 at 0.0000 0.0000 0.0000; neighbours 6 O at 2.32 Å
O ×4 at 0.3333 0.6667 0.4176; neighbours 3 Dy at 2.32 Å, 3 Cs at 3.05 Å
Volume 73.0 Å³ per formula unit, formation energy -273 kcal/mol
Same arrangement of atoms: CsYbSe2, CsNdO2, CsTlO2, Gd2CI

---

### Na3Sb3P2O14
Space group P2_1/c (No. 14), 44 atoms in the conventional cell
Cell: a = 6.271 Å, b = 7.179 Å, c = 12.346 Å, β = 108.29 °
Na ×4 at 0.9808 0.7037 0.5671; neighbours 7 O at 2.28–3.01 Å
Na ×2 at 0.5000 0.0000 0.0000; neighbours 8 O at 2.47–2.64 Å
Sb ×4 at 0.5296 0.7424 0.7567; neighbours 6 O at 1.92–2.01 Å
Sb ×2 at 0.5000 0.0000 0.5000; neighbours 6 O at 1.93–2.03 Å
P ×4 at 0.0860 0.7354 0.8366; neighbours 4 O at 1.49–1.57 Å
O ×4 at 0.5371 0.2999 0.9035; neighbours 2 Sb at 1.93 Å, 2 Na at 2.51–3.01 Å
O ×4 at 0.5711 0.9981 0.8041; neighbours 2 Sb at 1.92–1.93 Å, 1 Na at 2.59 Å
O ×4 at 0.2060 0.7752 0.7469; neighbours 1 P at 1.55 Å, 1 Sb at 2.01 Å, 1 Na at 2.28 Å
O ×4 at 0.8917 0.3922 0.5813; neighbours 1 P at 1.49 Å, 3 Na at 2.32–2.47 Å
O ×4 at 0.8189 0.4512 0.1010; neighbours 1 P at 1.57 Å, 1 Sb at 2.03 Å, 1 Na at 2.76 Å
O ×4 at 0.6193 0.6880 0.9207; neighbours 2 Sb at 1.95 Å, 2 Na at 2.54–2.64 Å
O ×4 at 0.8437 0.6936 0.7613; neighbours 1 P at 1.54 Å, 1 Sb at 1.98 Å, 1 Na at 2.79 Å
Volume 263.9 Å³ per formula unit, formation energy -1074 kcal/mol

* * *

# Si6O13 polymorphs (±7 meV/atom)

A) Pm, 329.7 Å³ per formula unit, energy above the lowest 0 meV/atom; a = 13.564 Å, b = 8.274 Å, c = 13.565 Å, β = 120.0 °
   Si: 4 O at 1.60 Å
   O: 0 to 2 Si at 1.60 Å, 0 to 1 O at 1.21 Å

B) P1, 339.8 Å³ per formula unit, energy above the lowest 91 meV/atom; a = 7.429 Å, b = 9.921 Å, c = 10.227 Å, α = 109.4 °, β = 105.8 °, γ = 90.9 °
   Si: 4 O at 1.60–1.65 Å
   O: 1 to 2 Si at 1.60–1.65 Å, 0 to 1 O at 1.47 Å

C) P1, 304.4 Å³ per formula unit, energy above the lowest 488 meV/atom; a = 7.643 Å, b = 13.491 Å, c = 13.491 Å, α = 118.9 °, β = 90.5 °, γ = 91.1 °
   Si: 3 to 4 O at 1.59–1.64 Å, 0 to 1 Si at 2.32–2.40 Å
   O: 0 to 1 O at 1.21–1.46 Å, 0 to 2 Si at 1.59–1.64 Å

* * *

# Relaxed crystal structures (±0.03 eV per atom)

SiO2
Space group Pmma (No. 51), 72 atoms in the conventional cell
Cell: a = 19.768 Å, b = 7.567 Å, c = 9.029 Å
Si ×8; neighbours 4 O at 1.60–1.61 Å
Si ×8; neighbours 4 O at 1.60–1.61 Å
Si ×4; neighbours 4 O at 1.59–1.61 Å
Si ×4; neighbours 4 O at 1.59 Å
O ×8; neighbours 2 Si at 1.61 Å
O ×4; neighbours 2 Si at 1.61 Å
O ×8; neighbours 2 Si at 1.61 Å
O ×8; neighbours 2 Si at 1.60 Å
O ×8; neighbours 2 Si at 1.60 Å
O ×4; neighbours 2 Si at 1.61 Å
O ×2; neighbours 2 Si at 1.60 Å
O ×4; neighbours 2 Si at 1.59 Å
O ×2; neighbours 2 Si at 1.59 Å
Volume 56.3 Å³ per formula unit, formation energy -9.45 eV per formula unit

---

SiO2
Space group Cmc2_1 (No. 36), 144 atoms in the conventional cell
Cell: a = 17.798 Å, b = 13.784 Å, c = 9.556 Å
Si ×8; neighbours 4 O at 1.60 Å
Si ×8; neighbours 4 O at 1.60–1.61 Å
Si ×8; neighbours 4 O at 1.60 Å
Si ×8; neighbours 4 O at 1.60 Å
Si ×8; neighbours 4 O at 1.59–1.62 Å
Si ×8; neighbours 4 O at 1.59–1.62 Å
O ×8; neighbours 2 Si at 1.61 Å
O ×8; neighbours 2 Si at 1.61 Å
O ×8; neighbours 2 Si at 1.60 Å
O ×4; neighbours 2 Si at 1.60 Å
O ×4; neighbours 2 Si at 1.60 Å
O ×8; neighbours 2 Si at 1.59 Å
O ×8; neighbours 2 Si at 1.59 Å
O ×8; neighbours 2 Si at 1.60 Å
O ×8; neighbours 2 Si at 1.60 Å
O ×8; neighbours 2 Si at 1.61 Å
O ×8; neighbours 2 Si at 1.60 Å
O ×8; neighbours 2 Si at 1.61 Å
O ×8; neighbours 2 Si at 1.61 Å
Volume 48.8 Å³ per formula unit, formation energy -9.48 eV per formula unit

---

SiO2
Space group P-1 (No. 2), 24 atoms in the conventional cell
Cell: a = 7.078 Å, b = 7.079 Å, c = 8.322 Å, α = 90.05 °, β = 90.02 °, γ = 90.01 °
Si ×2; neighbours 4 O at 1.60 Å
Si ×2; neighbours 4 O at 1.60 Å
Si ×2; neighbours 4 O at 1.60 Å
Si ×2; neighbours 4 O at 1.60 Å
O ×2; neighbours 2 Si at 1.61 Å
O ×2; neighbours 2 Si at 1.61 Å
O ×2; neighbours 2 Si at 1.61 Å
O ×2; neighbours 2 Si at 1.61 Å
O ×2; neighbours 2 Si at 1.61 Å
O ×2; neighbours 2 Si at 1.61 Å
O ×2; neighbours 2 Si at 1.60 Å
O ×2; neighbours 2 Si at 1.60 Å
Volume 52.1 Å³ per formula unit, formation energy -9.46 eV per formula unit

---

SiO2
Space group I4/mcm (No. 140), 96 atoms in the conventional cell
Cell: a = 13.857 Å, c = 9.031 Å
Si ×32; neighbours 4 O at 1.60 Å
O ×16; neighbours 2 Si at 1.60 Å
O ×16; neighbours 2 Si at 1.61 Å
O ×16; neighbours 2 Si at 1.60 Å
O ×16; neighbours 2 Si at 1.60 Å
Volume 54.2 Å³ per formula unit, formation energy -9.47 eV per formula unit

* * *

# MgSiP2 polymorphs (±7 meV/atom)

A) I-42d, 82.2 Å³ per formula unit, energy above the lowest 0 meV/atom
   Mg: 4 P at 2.53 Å
   Si: 4 P at 2.25 Å
   P: 2 Si at 2.25 Å, 2 Mg at 2.53 Å

B) Fm-3m, 63.6 Å³ per formula unit, energy above the lowest 822 meV/atom
   Mg: 8 P at 2.74 Å
   P: 4 Mg at 2.74 Å

* * *

# SiP polymorphs

1) Cmc2_1, 40.5 Å³ per formula unit, energy above the lowest 0 meV/atom
   Si: 3 P at 2.26–2.29 Å, 1 Si at 2.33 Å
   P: 3 Si at 2.26–2.29 Å
2) Imm2, 33.4 Å³ per formula unit, energy above the lowest 175 meV/atom
   Si: 4 P at 2.30–2.37 Å
   P: 4 Si at 2.30–2.37 Å